# Relaxed crystal structures (computed, ±1.2 kcal/mol per atom)

InGa2Sn
Space group C2 (No. 5), 8 atoms in the conventional cell
Cell: a = 6.483 Å, b = 8.627 Å, c = 3.215 Å, β = 101.46 °
In ×2 at 0.5000 0.5742 0.0000; neighbours 6 Ga at 3.02–3.07 Å, 2 In at 3.22 Å, 3 Sn at 3.36–3.43 Å
Ga ×4 at 0.8088 0.3748 0.6208; neighbours 1 Ga at 2.74 Å, 3 In at 3.02–3.07 Å, 3 Sn at 3.03–3.07 Å
Sn ×2 at 0.0000 0.6762 0.0000; neighbours 6 Ga at 3.03–3.07 Å, 2 Sn at 3.22 Å, 3 In at 3.36–3.43 Å
Volume 88.1 Å³ per formula unit, formation energy 5 kcal/mol

---

Na10Y4Ti4Si7S5O48
Space group P1 (No. 1), 234 atoms in the conventional cell
Cell: a = 8.986 Å, b = 15.387 Å, c = 22.637 Å, α = 94.23 °, β = 90.34 °, γ = 90.99 °
Na: neighbours 4 to 8 O at 2.21–3.05 Å
Y: neighbours 6 to 7 O at 2.09–3.18 Å
Ti: neighbours 5 to 6 O at 1.77–2.80 Å
Si: neighbours 4 O at 1.58–1.71 Å
S: neighbours 4 O at 1.44–1.50 Å
O: neighbours 0 to 1 S at 1.44–1.50 Å, 0 to 1 Y at 2.09–3.18 Å, 0 to 3 Na at 2.21–3.05 Å, 0 to 1 Si at 1.58–1.71 Å, 0 to 1 Ti at 1.77–2.80 Å
Volume 1040.2 Å³ per formula unit, formation energy -4874 kcal/mol

---

# Relaxed crystal structures (±0.03 eV/atom)

### Cd9MnO10
Space group P-1 (No. 2), 20 atoms in the conventional cell
Cell: a = 5.693 Å, b = 6.576 Å, c = 7.355 Å, α = 102.90 °, β = 97.44 °, γ = 106.78 °
Mn ×1 at 0.0000 0.0000 0.0000; neighbours 6 O at 2.25 Å
Cd ×1 at 0.0000 0.5000 0.0000; neighbours 6 O at 2.32–2.34 Å
Cd ×2 at 0.4006 0.8014 0.8003; neighbours 6 O at 2.32–2.34 Å
Cd ×2 at 0.4045 0.3004 0.8024; neighbours 6 O at 2.31–2.38 Å
Cd ×2 at 0.1993 0.3987 0.3986; neighbours 6 O at 2.32–2.34 Å
Cd ×2 at 0.8029 0.0996 0.5991; neighbours 6 O at 2.31–2.39 Å
O ×2 at 0.1027 0.4496 0.6991; neighbours 6 Cd at 2.32–2.34 Å
O ×2 at 0.0979 0.9525 0.7099; neighbours 1 Mn at 2.25 Å, 5 Cd at 2.31–2.39 Å
O ×2 at 0.7075 0.6601 0.9037; neighbours 1 Mn at 2.26 Å, 5 Cd at 2.31–2.38 Å
O ×2 at 0.7111 0.1459 0.9031; neighbours 1 Mn at 2.25 Å, 5 Cd at 2.32–2.38 Å
O ×2 at 0.5014 0.2495 0.5029; neighbours 6 Cd at 2.32–2.34 Å
Volume 251.4 Å³ per formula unit, formation energy -1.397 eV/atom

---

### Li2SnP2O7
Space group P2_1/c (No. 14), 48 atoms in the conventional cell
Cell: a = 4.991 Å, b = 15.974 Å, c = 8.870 Å, β = 123.81 °
Li ×4 at 0.6530 0.4240 0.3361; neighbours 4 O at 1.95–2.00 Å
Li ×4 at 0.0299 0.8233 0.3219; neighbours 4 O at 1.90–2.36 Å
Sn ×4 at 0.4225 0.1553 0.1636; neighbours 5 O at 2.19–2.92 Å
P ×4 at 0.2565 0.1526 0.4669; neighbours 4 O at 1.51–1.60 Å
P ×4 at 0.0691 0.5183 0.2736; neighbours 4 O at 1.50–1.60 Å
O ×4 at 0.1798 0.0547 0.4262; neighbours 2 P at 1.60 Å
O ×4 at 0.5329 0.1696 0.4415; neighbours 1 P at 1.54 Å, 1 Li at 2.02 Å, 1 Sn at 2.22 Å
O ×4 at 0.9595 0.2026 0.3287; neighbours 1 P at 1.52 Å, 1 Sn at 2.35 Å, 1 Li at 2.36 Å
O ×4 at 0.6448 0.8370 0.3396; neighbours 1 P at 1.51 Å, 2 Li at 2.00–2.03 Å, 1 Sn at 2.92 Å
O ×4 at 0.0459 0.5764 0.4013; neighbours 1 P at 1.52 Å, 1 Li at 1.95 Å, 1 Sn at 2.43 Å
O ×4 at 0.3993 0.5264 0.2996; neighbours 1 P at 1.54 Å, 1 Li at 1.98 Å, 1 Sn at 2.19 Å
O ×4 at 0.9745 0.4296 0.2754; neighbours 1 P at 1.50 Å, 2 Li at 1.90–1.96 Å
Volume 146.9 Å³ per formula unit, formation energy -2.409 eV/atom

---

### SrLaMnTiO6
Space group P1 (No. 1), 10 atoms in the conventional cell
Cell: a = 5.397 Å, b = 5.402 Å, c = 5.545 Å, α = 119.05 °, β = 118.42 °, γ = 90.20 °
Sr ×1 at 0.2489 0.7460 0.4962; neighbours 12 O at 2.50–3.11 Å
La ×1 at 0.7553 0.2503 0.5066; neighbours 12 O at 2.44–3.16 Å
Ti ×1 at 0.9992 0.9981 0.0003; neighbours 6 O at 1.92–1.98 Å
Mn ×1 at 0.5008 0.4991 0.0007; neighbours 6 O at 1.91–2.16 Å
O ×1 at 0.6919 0.7601 0.9561; neighbours 1 Mn at 1.92 Å, 1 Ti at 1.94 Å, 2 Sr at 2.50–3.11 Å, 2 La at 2.76–2.84 Å
O ×1 at 0.7849 0.2903 0.9973; neighbours 1 Mn at 1.91 Å, 1 Ti at 1.96 Å, 2 La at 2.55–3.01 Å, 2 Sr at 2.60–3.02 Å
O ×1 at 0.2054 0.2105 0.4710; neighbours 1 Ti at 1.92 Å, 1 Mn at 2.16 Å, 2 La at 2.53–2.88 Å, 2 Sr at 2.59–2.83 Å
O ×1 at 0.2046 0.7003 0.9820; neighbours 1 Mn at 1.93 Å, 1 Ti at 1.95 Å, 2 La at 2.53–3.07 Å, 2 Sr at 2.63–2.94 Å
O ×1 at 0.7863 0.8014 0.5282; neighbours 1 Ti at 1.93 Å, 1 Mn at 2.16 Å, 2 La at 2.49–2.92 Å, 2 Sr at 2.59–2.83 Å
O ×1 at 0.3227 0.2439 0.0616; neighbours 1 Mn at 1.92 Å, 1 Ti at 1.98 Å, 2 La at 2.44–3.16 Å, 2 Sr at 2.80 Å
Volume 118.4 Å³ per formula unit, formation energy -3.221 eV/atom